Relaxed crystal structures (calculated, ±5 kJ/mol per atom)

### YFe3B4O12
Space group R32 (No. 155), 60 atoms in the conventional cell
Cell: a = 9.511 Å, c = 7.511 Å
Y ×3; neighbours 12 O at 2.33–3.14 Å
Fe ×9; neighbours 6 O at 1.97–2.02 Å
B ×9; neighbours 3 O at 1.37 Å
B ×3; neighbours 3 O at 1.37 Å
O ×18; neighbours 1 B at 1.37 Å, 1 Fe at 1.97 Å, 1 Y at 2.33 Å
O ×9; neighbours 1 B at 1.37 Å, 2 Fe at 2.01 Å
O ×9; neighbours 1 B at 1.37 Å, 2 Fe at 2.02 Å, 2 Y at 3.14 Å
Volume 196.1 Å³ per formula unit, formation energy -4867 kJ/mol
Same arrangement of atoms: YGa3B4O12, GdGa3B4O12, GdCr3B4O12, SmAl3B4O12

---

### YFe3B4O12
Space group P3_121 (No. 152), 60 atoms in the conventional cell
Cell: a = 9.489 Å, c = 7.505 Å
Y ×3; neighbours 10 O at 2.31–3.15 Å
Fe ×3; neighbours 6 O at 1.96–2.03 Å
Fe ×6; neighbours 6 O at 1.96–2.06 Å
B ×3; neighbours 3 O at 1.37 Å
B ×3; neighbours 3 O at 1.37 Å
B ×6; neighbours 3 O at 1.36–1.38 Å
O ×6; neighbours 1 B at 1.38 Å, 1 Fe at 1.96 Å, 1 Y at 2.38 Å
O ×6; neighbours 1 B at 1.38 Å, 2 Fe at 2.03–2.06 Å, 1 Y at 2.79 Å
O ×6; neighbours 1 B at 1.36 Å, 1 Fe at 1.98 Å, 1 Y at 2.31 Å
O ×3; neighbours 1 B at 1.37 Å, 2 Fe at 2.03 Å, 2 Y at 3.15 Å
O ×6; neighbours 1 B at 1.37 Å, 1 Fe at 1.96 Å, 1 Y at 2.32 Å
O ×6; neighbours 1 B at 1.37 Å, 2 Fe at 2.01 Å
O ×3; neighbours 1 B at 1.37 Å, 2 Fe at 1.99 Å
Volume 195.1 Å³ per formula unit, formation energy -4869 kJ/mol
Same arrangement of atoms: DyFe3B4O12, HoFe3B4O12, GdFe3B4O12

---

### ZnFeBO4
Space group Pmc2_1 (No. 26), 28 atoms in the conventional cell
Cell: a = 3.105 Å, b = 9.344 Å, c = 9.228 Å
Zn ×2; neighbours 6 O at 2.03–2.14 Å
Zn ×2; neighbours 6 O at 2.00–2.21 Å
Fe ×2; neighbours 6 O at 1.94–2.16 Å
Fe ×2; neighbours 6 O at 1.87–2.14 Å
B ×2; neighbours 3 O at 1.36–1.39 Å
B ×2; neighbours 3 O at 1.34–1.40 Å
O ×2; neighbours 1 B at 1.38 Å, 2 Fe at 2.00 Å
O ×2; neighbours 1 B at 1.34 Å, 2 Zn at 2.00 Å
O ×2; neighbours 2 Fe at 1.94 Å, 2 Zn at 2.01–2.03 Å
O ×2; neighbours 2 Fe at 1.87–1.98 Å, 2 Zn at 2.11 Å
O ×2; neighbours 1 B at 1.36 Å, 1 Zn at 2.13 Å, 2 Fe at 2.16 Å
O ×2; neighbours 1 B at 1.40 Å, 1 Fe at 2.08 Å, 2 Zn at 2.14 Å
O ×2; neighbours 1 B at 1.39 Å, 1 Zn at 2.09 Å, 2 Fe at 2.14 Å
O ×2; neighbours 1 B at 1.39 Å, 1 Fe at 2.04 Å, 2 Zn at 2.21 Å
Volume 66.9 Å³ per formula unit, formation energy -1413 kJ/mol

---

### Ti2FeOs6Rh3B6
Space group Amm2 (No. 38), 36 atoms in the conventional cell
Cell: a = 3.061 Å, b = 15.162 Å, c = 8.756 Å
Ti ×4; neighbours 4 B at 2.36–2.63 Å, 8 Os at 2.75–2.77 Å, 2 Ti at 3.06 Å, 3 Rh at 3.17–3.57 Å
Fe ×2; neighbours 4 B at 2.30–2.63 Å, 8 Os at 2.74–2.76 Å, 2 Fe at 3.06 Å, 2 Rh at 3.20 Å
B ×4; neighbours 6 Os at 2.21 Å, 2 Ti at 2.62 Å, 1 Fe at 2.63 Å
B ×2; neighbours 1 B at 1.92 Å, 2 Os at 2.30 Å, 2 Fe at 2.30 Å, 4 Rh at 2.35 Å
B ×4; neighbours 1 B at 1.87 Å, 4 Rh at 2.29 Å, 2 Os at 2.34 Å, 2 Ti at 2.36 Å
B ×2; neighbours 3 B at 1.87–1.92 Å, 6 Rh at 2.15–2.19 Å
Os ×4; neighbours 3 B at 2.21–2.30 Å, 2 Rh at 2.71 Å, 2 Fe at 2.74 Å, 5 Os at 2.75–3.06 Å, 2 Ti at 2.77 Å
Os ×4; neighbours 3 B at 2.21–2.35 Å, 2 Rh at 2.69 Å, 4 Ti at 2.75 Å, 5 Os at 2.76–3.06 Å
Os ×4; neighbours 3 B at 2.21–2.34 Å, 2 Rh at 2.69 Å, 2 Ti at 2.75 Å, 5 Os at 2.75–3.06 Å, 2 Fe at 2.76 Å
Rh ×4; neighbours 6 B at 2.15–2.35 Å, 4 Rh at 2.64–3.06 Å, 4 Os at 2.69 Å, 2 Ti at 3.17–3.57 Å, 1 Fe at 3.20 Å
Rh ×2; neighbours 6 B at 2.19–2.30 Å, 4 Rh at 2.64–3.06 Å, 4 Os at 2.69 Å, 2 Ti at 3.18 Å
Volume 203.2 Å³ per formula unit, formation energy -342 kJ/mol